## Crystal structures (computed, machine-learned potential, ±0.05 eV per atom)

Sr2NbSbO6
Space group P1 (No. 1), 40 atoms in the conventional cell
Cell: a = 8.400 Å, b = 8.411 Å, c = 8.453 Å, α = 88.18 °, β = 87.45 °, γ = 88.68 °
Sr ×1 at 0.5113 0.4905 0.4815
Sr ×1 at 0.0262 0.0032 0.0330
Sr ×1 at 0.9837 0.5258 0.0083
Sr ×1 at 0.5018 0.9858 0.0636
Sr ×1 at 0.0004 0.0156 0.5186
Sr ×1 at 0.5204 0.0178 0.5173
Sr ×1 at 0.9974 0.4877 0.5419
Sr ×1 at 0.4685 0.5523 0.9793
Nb ×1 at 0.2612 0.7575 0.2750
Nb ×1 at 0.7519 0.2570 0.2310
Nb ×1 at 0.2484 0.2365 0.7492
Nb ×1 at 0.7526 0.7524 0.7551
Sb ×1 at 0.7595 0.2169 0.7909
Sb ×1 at 0.2289 0.7741 0.7312
Sb ×1 at 0.7851 0.7664 0.2978
Sb ×1 at 0.2578 0.2427 0.2630
O ×1 at 0.8280 0.5423 0.7754
O ×1 at 0.1945 0.4495 0.7998
O ×1 at 0.6904 0.4429 0.1297
O ×1 at 0.3219 0.5428 0.2643
O ×1 at 0.4556 0.2693 0.6721
O ×1 at 0.4999 0.1984 0.2825
O ×1 at 0.5554 0.7095 0.6731
O ×1 at 0.4630 0.8218 0.3232
O ×1 at 0.7650 0.3224 0.4422
O ×1 at 0.8465 0.7533 0.5173
O ×1 at 0.1930 0.2726 0.4891
O ×1 at 0.1806 0.7257 0.5087
O ×1 at 0.7361 0.0022 0.7040
O ×1 at 0.2582 0.9984 0.6648
O ×1 at 0.7846 0.0006 0.3006
O ×1 at 0.1977 0.0115 0.2812
O ×1 at 0.9952 0.1952 0.7627
O ×1 at 0.9684 0.2717 0.1760
O ×1 at 0.0038 0.8098 0.8048
O ×1 at 0.0087 0.7368 0.2166
O ×1 at 0.7444 0.1329 0.0099
O ×1 at 0.6818 0.7712 0.9667
O ×1 at 0.2832 0.1489 0.9470
O ×1 at 0.2889 0.7878 0.0514
Volume 149.1 Å³ per formula unit, formation energy -27.48 eV per formula unit

PbHClO
Space group Pnma (No. 62), 16 atoms in the conventional cell
Cell: a = 7.022 Å, b = 4.005 Å, c = 9.603 Å
H ×4 at 0.2113 0.2500 0.1202
Pb ×4 at 0.7923 0.2500 0.0850
Cl ×4 at 0.5607 0.2500 0.8223
O ×4 at 0.1267 0.2500 0.0409
Volume 67.5 Å³ per formula unit, formation energy -4.82 eV per formula unit

MgLa2Cd
Space group Fm-3m (No. 225), 16 atoms in the conventional cell
Cell: a = 7.839 Å
La ×8 at 0.2500 0.2500 0.2500
Mg ×4 at 0.0000 0.5000 0.5000
Cd ×4 at 0.5000 0.5000 0.5000
Volume 120.4 Å³ per formula unit, formation energy -0.93 eV per formula unit